## Relaxed crystal structures (calculated, from a machine-learned potential, ±0.04 eV/atom)

### CaSnF6
Space group R-3 (No. 148), 24 atoms in the conventional cell
Cell: a = 5.762 Å, c = 14.561 Å
Ca ×3 at 0.6667 0.3333 0.3333; neighbours 6 F at 2.24 Å
Sn ×3 at 0.3333 0.6667 0.1667; neighbours 6 F at 1.95 Å
F ×18 at 0.1095 0.7519 0.0892; neighbours 1 Sn at 1.95 Å, 1 Ca at 2.24 Å
Volume 139.6 Å³ per formula unit, formation energy -3.308 eV/atom
Same arrangement of atoms: CoZrF6

### CaSnF6
Space group Fm-3m (No. 225), 32 atoms in the conventional cell
Cell: a = 8.381 Å
Ca ×4 at 0.0000 0.5000 0.0000; neighbours 6 F at 2.24 Å
Sn ×4 at 0.0000 0.0000 0.0000; neighbours 6 F at 1.95 Å
F ×24 at 0.0000 0.2328 0.0000; neighbours 1 Sn at 1.95 Å, 1 Ca at 2.24 Å
Volume 147.2 Å³ per formula unit, formation energy -3.307 eV/atom
Same arrangement of atoms: HfTiF6, FeZrF6, WTeO6, CoZrF6

### CaTbF6
Space group P4_2/m (No. 84), 16 atoms in the conventional cell
Cell: a = 5.228 Å, c = 7.713 Å
Ca ×2 at 0.5000 0.5000 0.0000; neighbours 10 F at 2.23–3.01 Å
Tb ×2 at 0.0000 0.0000 0.7500; neighbours 8 F at 2.07–2.30 Å
F ×8 at 0.2322 0.6958 0.1813; neighbours 1 Tb at 2.07 Å, 2 Ca at 2.23–3.01 Å
F ×4 at 0.8114 0.8535 0.0000; neighbours 2 Tb at 2.30 Å, 1 Ca at 2.46 Å
Volume 105.4 Å³ per formula unit, formation energy -3.911 eV/atom

### Ca4ThF12
Space group C2/m (No. 12), 34 atoms in the conventional cell
Cell: a = 7.230 Å, b = 3.855 Å, c = 15.882 Å, β = 99.53 °
Ca ×4 at 0.6179 0.5000 0.2905; neighbours 9 F at 2.30–2.99 Å
Ca ×4 at 0.7071 0.0000 0.0964; neighbours 8 F at 2.29–2.54 Å
Th ×2 at 0.5000 0.0000 0.5000; neighbours 14 F at 2.31–3.12 Å
F ×4 at 0.7719 0.0000 0.2423; neighbours 4 Ca at 2.29–2.49 Å
F ×4 at 0.4395 0.5000 0.8566; neighbours 4 Ca at 2.30–2.54 Å
F ×4 at 0.8550 0.5000 0.0504; neighbours 4 Ca at 2.30–2.53 Å
F ×4 at 0.5108 0.0000 0.6570; neighbours 3 Ca at 2.35–2.68 Å, 1 Th at 2.48 Å
F ×4 at 0.1887 0.0000 0.4368; neighbours 1 Ca at 2.30 Å, 3 Th at 2.31–2.65 Å
F ×4 at 0.6300 0.5000 0.5767; neighbours 3 Th at 2.39–3.12 Å, 1 Ca at 2.99 Å
Volume 218.3 Å³ per formula unit, formation energy -4.213 eV/atom

### Ca5ThF14
Space group P3m1 (No. 156), 20 atoms in the conventional cell
Cell: a = 3.891 Å, c = 19.384 Å
Ca ×1 at 0.3333 0.6667 0.9954; neighbours 8 F at 2.37 Å
Ca ×1 at 0.3333 0.6667 0.5134; neighbours 8 F at 2.21–2.41 Å
Ca ×1 at 0.6667 0.3333 0.8332; neighbours 7 F at 2.32–2.38 Å
Ca ×1 at 0.0000 0.0000 0.6736; neighbours 8 F at 2.32–2.38 Å
Ca ×1 at 0.0000 0.0000 0.1564; neighbours 7 F at 2.20–2.43 Å
Th ×1 at 0.6667 0.3333 0.3346; neighbours 14 F at 2.45–2.58 Å
F ×1 at 0.3333 0.6667 0.8727; neighbours 4 Ca at 2.37 Å
F ×1 at 0.0000 0.0000 0.7931; neighbours 4 Ca at 2.32–2.38 Å
F ×1 at 0.6667 0.3333 0.4678; neighbours 3 Ca at 2.41 Å, 1 Th at 2.58 Å
F ×1 at 0.6667 0.3333 0.7137; neighbours 4 Ca at 2.32–2.38 Å
F ×1 at 0.3333 0.6667 0.6346; neighbours 4 Ca at 2.35–2.37 Å
F ×1 at 0.0000 0.0000 0.2697; neighbours 1 Ca at 2.20 Å, 3 Th at 2.57 Å
F ×1 at 0.0000 0.0000 0.5534; neighbours 4 Ca at 2.33–2.38 Å
F ×1 at 0.0000 0.0000 0.3849; neighbours 3 Th at 2.45 Å
F ×1 at 0.3333 0.6667 0.1176; neighbours 4 Ca at 2.37 Å
F ×1 at 0.3333 0.6667 0.3994; neighbours 1 Ca at 2.21 Å, 3 Th at 2.57 Å
F ×1 at 0.3333 0.6667 0.2844; neighbours 3 Th at 2.45 Å
F ×1 at 0.6667 0.3333 0.2037; neighbours 3 Ca at 2.43 Å, 1 Th at 2.54 Å
F ×1 at 0.6667 0.3333 0.0349; neighbours 3 Ca at 2.37 Å
F ×1 at 0.0000 0.0000 0.9568; neighbours 3 Ca at 2.37 Å
Volume 254.2 Å³ per formula unit, formation energy -4.173 eV/atom

### CaTiF4
Space group P4/mmm (No. 123), 6 atoms in the conventional cell
Cell: a = 3.730 Å, c = 5.272 Å
Ca ×1 at 0.0000 0.0000 0.5000; neighbours 8 F at 2.32 Å
Ti ×1 at 0.5000 0.5000 0.0000; neighbours 8 F at 2.25 Å
F ×4 at 0.5000 0.0000 0.2395; neighbours 2 Ti at 2.25 Å, 2 Ca at 2.32 Å
Volume 73.4 Å³ per formula unit, formation energy -3.702 eV/atom
Same arrangement of atoms: CaSnF4, LaUO4, HoTaO4, MgTiF4